Crystal structure (computed, machine-learned potential, ±5 kJ/mol per atom)

### RhH15N5Br3
Space group Pnma (No. 62), 96 atoms in the conventional cell
Cell: a = 13.697 Å, b = 10.817 Å, c = 6.815 Å
H ×8 at 0.8853 0.0246 0.5399; neighbours 1 N at 1.02 Å
H ×8 at 0.9681 0.0259 0.7130; neighbours 1 N at 1.02 Å
H ×8 at 0.8521 0.0202 0.7708; neighbours 1 N at 1.02 Å
H ×4 at 0.7290 0.2500 0.4964; neighbours 1 N at 1.02 Å
H ×8 at 0.8089 0.1737 0.3636; neighbours 1 N at 1.02 Å
H ×4 at 0.9647 0.2500 0.0466; neighbours 1 N at 1.02 Å
H ×8 at 0.0400 0.3259 0.9038; neighbours 1 N at 1.02 Å
H ×4 at 0.7181 0.2500 0.8251; neighbours 1 N at 1.02 Å
H ×8 at 0.7915 0.3265 0.9704; neighbours 1 N at 1.02 Å
Rh ×4 at 0.8981 0.2500 0.6795; neighbours 5 N at 2.06 Å, 1 Br at 2.49 Å
Br ×4 at 0.0344 0.2500 0.4378; neighbours 1 Rh at 2.49 Å
Br ×8 at 0.3488 0.5063 0.3363
N ×4 at 0.7866 0.2500 0.8827; neighbours 3 H at 1.02 Å, 1 Rh at 2.06 Å
N ×4 at 0.7995 0.2500 0.4500; neighbours 3 H at 1.02 Å, 1 Rh at 2.07 Å
N ×4 at 0.9956 0.2500 0.9106; neighbours 3 H at 1.02 Å, 1 Rh at 2.07 Å
N ×8 at 0.9007 0.0589 0.6759; neighbours 3 H at 1.02 Å, 1 Rh at 2.07 Å
Volume 252.4 Å³ per formula unit, formation energy -1129 kJ/mol